Crystal structures (computed, ±0.05 eV per atom)

### MgH12B12O6
Space group P1 (No. 1), 62 atoms in the conventional cell
Cell: a = 7.073 Å, b = 7.954 Å, c = 11.806 Å, α = 90.00 °, β = 89.89 °, γ = 89.76 °
Mg: neighbours 4 O at 1.93–2.46 Å, 3 B at 2.53–2.58 Å
B: neighbours 0 to 2 H at 1.18–1.33 Å, 3 to 5 B at 1.71–1.97 Å, 0 to 1 Mg at 2.53–2.58 Å, 0 to 1 O at 1.26 Å
H: neighbours 1 to 2 B at 1.18–1.33 Å
O: neighbours 0 to 1 B at 1.26 Å, 0 to 1 Mg at 1.93–2.46 Å, 0 to 2 O at 1.21–1.35 Å
Volume 332.1 Å³ per formula unit, formation energy -6.58 eV per formula unit

---

### Mg2H24B12O35
Space group R-3c (No. 167), 438 atoms in the conventional cell
Cell: a = 11.594 Å, c = 35.872 Å
Mg ×12 at 0.6667 0.3333 0.1893
B ×36 at 0.6550 0.1996 0.2649
B ×36 at 0.6515 0.0987 0.3794
H ×36 at 0.8385 0.7535 0.3848
H ×36 at 0.8375 0.9772 0.2966
H ×36 at 0.7608 0.9592 0.3337
H ×36 at 0.7208 0.9261 0.2433
O ×36 at 0.5397 0.0976 0.2849
O ×36 at 0.7749 0.2033 0.2786
O ×12 at 0.6667 0.3333 0.2727
O ×36 at 0.8730 0.8460 0.3915
O ×36 at 0.6482 0.9819 0.3686
O ×36 at 0.8453 0.9770 0.3237
O ×18 at 0.1416 0.4750 0.4167
Volume 696.0 Å³ per formula unit, formation energy -126.44 eV per formula unit

---

### MgH15B3O13
Space group P-1 (No. 2), 64 atoms in the conventional cell
Cell: a = 6.384 Å, b = 8.274 Å, c = 10.570 Å, α = 106.03 °, β = 98.94 °, γ = 109.19 °
Mg ×2 at 0.1954 0.3456 0.7696; neighbours 6 O at 2.00–2.13 Å
B ×2 at 0.6915 0.0156 0.8943; neighbours 3 O at 1.36 Å
B ×2 at 0.4959 0.8837 0.6461; neighbours 4 O at 1.45–1.48 Å
B ×2 at 0.6467 0.2299 0.7741; neighbours 4 O at 1.44–1.51 Å
H ×2 at 0.0414 0.7239 0.6938; neighbours 1 O at 0.98 Å
H ×2 at 0.8276 0.7503 0.7372; neighbours 1 O at 0.97 Å
H ×2 at 0.8497 0.0932 0.0918; neighbours 1 O at 0.98 Å
H ×2 at 0.1838 0.7278 0.5032; neighbours 1 O at 0.97 Å
H ×2 at 0.5937 0.8784 0.4748; neighbours 1 O at 0.98 Å
H ×2 at 0.8606 0.4492 0.7410; neighbours 1 O at 0.97 Å
H ×2 at 0.6213 0.4630 0.8829; neighbours 1 O at 0.97 Å
H ×2 at 0.0294 0.2969 0.9642; neighbours 1 O at 0.98 Å
H ×2 at 0.2292 0.2304 0.9785; neighbours 1 O at 0.98 Å
H ×2 at 0.3204 0.6875 0.9526; neighbours 1 O at 0.97 Å
H ×2 at 0.4227 0.7035 0.8280; neighbours 1 O at 0.97 Å
H ×2 at 0.2430 0.5201 0.5848; neighbours 1 O at 0.98 Å
H ×2 at 0.2871 0.3364 0.5320; neighbours 1 O at 0.98 Å
H ×2 at 0.1961 0.0284 0.6650; neighbours 1 O at 0.98 Å
H ×2 at 0.9218 0.9840 0.6271; neighbours 1 O at 0.98 Å
O ×2 at 0.9508 0.7106 0.7597; neighbours 2 H at 0.97 Å
O ×2 at 0.7551 0.9832 0.0123; neighbours 1 H at 0.98 Å, 1 B at 1.38 Å
O ×2 at 0.5934 0.8678 0.7765; neighbours 2 B at 1.36–1.48 Å
O ×2 at 0.2587 0.7421 0.5946; neighbours 1 H at 0.97 Å, 1 B at 1.48 Å
O ×2 at 0.6380 0.8453 0.5541; neighbours 1 H at 0.98 Å, 1 B at 1.47 Å
O ×2 at 0.4900 0.0631 0.6665; neighbours 2 B at 1.44 Å
O ×2 at 0.7303 0.1894 0.8987; neighbours 2 B at 1.36–1.51 Å
O ×2 at 0.8572 0.3303 0.7389; neighbours 1 H at 0.97 Å, 1 B at 1.49 Å, 1 Mg at 2.09 Å
O ×2 at 0.5235 0.3489 0.8089; neighbours 1 H at 0.97 Å, 1 B at 1.46 Å, 1 Mg at 2.06 Å
O ×2 at 0.1923 0.3322 0.9674; neighbours 2 H at 0.98 Å, 1 Mg at 2.13 Å
O ×2 at 0.3349 0.6176 0.8663; neighbours 2 H at 0.97 Å, 1 Mg at 2.01 Å
O ×2 at 0.2117 0.3985 0.5903; neighbours 2 H at 0.98 Å, 1 Mg at 2.07 Å
O ×2 at 0.0762 0.0730 0.6830; neighbours 2 H at 0.98 Å, 1 Mg at 2.00 Å
Volume 243.9 Å³ per formula unit, formation energy -52.80 eV per formula unit

---

### Mg3H9B11O24
Space group Pna2_1 (No. 33), 188 atoms in the conventional cell
Cell: a = 10.235 Å, b = 9.744 Å, c = 17.109 Å
Mg ×4 at 0.7498 0.2665 0.9989; neighbours 4 O at 1.95–2.00 Å
Mg ×4 at 0.9403 0.6872 0.8245; neighbours 6 O at 2.01–2.35 Å
Mg ×4 at 0.4412 0.3128 0.6776; neighbours 6 O at 2.02–2.39 Å
B ×4 at 0.7501 0.6219 0.9995; neighbours 4 O at 1.41–1.52 Å
B ×4 at 0.5647 0.5838 0.9001; neighbours 3 O at 1.31–1.46 Å
B ×4 at 0.0647 0.4162 0.5991; neighbours 3 O at 1.31–1.45 Å
B ×4 at 0.7257 0.7891 0.8954; neighbours 4 O at 1.43–1.56 Å
B ×4 at 0.2260 0.2147 0.6051; neighbours 4 O at 1.44–1.53 Å
B ×4 at 0.6528 0.0289 0.9006; neighbours 4 O at 1.42–1.52 Å
B ×4 at 0.1519 0.9682 0.5995; neighbours 4 O at 1.41–1.50 Å
B ×4 at 0.8477 0.9771 0.8269; neighbours 4 O at 1.41–1.51 Å
B ×4 at 0.3480 0.0230 0.6727; neighbours 4 O at 1.41–1.51 Å
B ×4 at 0.9754 0.4329 0.7967; neighbours 3 O at 1.35–1.38 Å
B ×4 at 0.4762 0.5677 0.7030; neighbours 3 O at 1.36–1.38 Å
H ×4 at 0.5552 0.2459 0.8195; neighbours 1 O at 0.97 Å
H ×4 at 0.0555 0.7527 0.6809; neighbours 1 O at 0.97 Å
H ×4 at 0.7585 0.9115 0.0062; neighbours 1 O at 1.07 Å
H ×4 at 0.5397 0.1161 0.9819; neighbours 1 O at 0.99 Å
H ×4 at 0.0388 0.8840 0.5173; neighbours 1 O at 0.99 Å
H ×4 at 0.2447 0.6975 0.6574
H ×4 at 0.7455 0.3008 0.8436
H ×4 at 0.7240 0.8732 0.6457
H ×4 at 0.2269 0.1276 0.8549
O ×4 at 0.8093 0.6934 0.9373; neighbours 2 B at 1.41–1.45 Å, 1 Mg at 2.35 Å
O ×4 at 0.3091 0.3071 0.5622; neighbours 2 B at 1.41–1.44 Å, 1 Mg at 2.39 Å
O ×4 at 0.6526 0.5286 0.9593; neighbours 1 O at 1.44 Å, 2 B at 1.46–1.52 Å
O ×4 at 0.1522 0.4712 0.5402; neighbours 1 O at 1.44 Å, 2 B at 1.45–1.52 Å
O ×4 at 0.4647 0.5072 0.8801; neighbours 2 B at 1.31–1.51 Å
O ×4 at 0.9648 0.4918 0.6196; neighbours 2 B at 1.31–1.51 Å
O ×4 at 0.6003 0.7086 0.8715; neighbours 2 B at 1.36–1.56 Å, 1 Mg at 2.09 Å
O ×4 at 0.1007 0.2911 0.6281; neighbours 2 B at 1.37–1.53 Å, 1 Mg at 2.10 Å
O ×4 at 0.8009 0.8325 0.8275; neighbours 2 B at 1.46–1.49 Å, 1 Mg at 2.01 Å
O ×4 at 0.3004 0.1680 0.6719; neighbours 2 B at 1.45–1.49 Å, 1 Mg at 2.02 Å
O ×4 at 0.6842 0.9029 0.9419; neighbours 2 B at 1.43–1.45 Å
O ×4 at 0.1825 0.0984 0.5575; neighbours 1 H at 1.07 Å, 2 B at 1.46–1.49 Å
O ×4 at 0.6226 0.1382 0.9551; neighbours 1 H at 0.99 Å, 1 B at 1.45 Å, 1 Mg at 1.95 Å
O ×4 at 0.1227 0.8624 0.5435; neighbours 1 H at 0.99 Å, 1 B at 1.44 Å, 1 Mg at 1.97 Å
O ×4 at 0.5310 0.9930 0.8544; neighbours 2 B at 1.35–1.52 Å, 1 Mg at 2.05 Å
O ×4 at 0.0326 0.0068 0.6452; neighbours 2 B at 1.36–1.50 Å, 1 Mg at 2.07 Å
O ×4 at 0.7528 0.0737 0.8491; neighbours 2 B at 1.41 Å
O ×4 at 0.2537 0.9261 0.6493; neighbours 2 B at 1.41 Å
O ×4 at 0.8947 0.0111 0.7468; neighbours 2 B at 1.36–1.49 Å, 1 Mg at 2.14 Å
O ×4 at 0.3933 0.9894 0.7526; neighbours 2 B at 1.36–1.48 Å, 1 Mg at 2.17 Å
O ×4 at 0.9956 0.7945 0.7174; neighbours 1 H at 0.97 Å, 1 B at 1.38 Å, 1 Mg at 2.18 Å
O ×4 at 0.4959 0.2051 0.7822; neighbours 1 H at 0.97 Å, 1 B at 1.38 Å, 1 Mg at 2.15 Å
O ×4 at 0.8881 0.9110 0.5042; neighbours 1 O at 1.44 Å, 1 Mg at 2.00 Å
O ×4 at 0.3884 0.0899 0.9964; neighbours 1 O at 1.44 Å, 1 Mg at 1.99 Å
Volume 426.6 Å³ per formula unit, formation energy -98.35 eV per formula unit